Isostructural QRu2Ge, Q = Ti, Mn, Fe and Zn, Fm-3m (No. 225) (computed, ±0.05 eV/atom)

compound,a (Å),volume per formula unit (Å³),Q–Ru distance (Å),formation energy (eV/atom)
TiRu2Ge,6.023,54.6,2.61,-0.746
MnRu2Ge,5.961,52.9,2.58,-0.318
FeRu2Ge,5.950,52.7,2.58,-0.189
ZnRu2Ge,5.971,53.2,2.59,-0.172


Ru2Ge3 polymorphs (±3 kJ/mol)

A) P-4c2, 75.2 Å³ per formula unit, energy above the lowest 1.4 kJ/mol; a = 5.710 Å, c = 9.222 Å
   Ge (0.327, 0.327, 0.750): 5 Ru at 2.41–2.70 Å, 3 Ge at 2.80–2.88 Å
   Ge (0.849, 0.717, 0.414): 5 Ru at 2.38–3.07 Å, 1 Ge at 2.88 Å
   Ru (0.500, 0.000, 0.876): 8 Ge at 2.41–3.07 Å, 4 Ru at 3.08 Å
   Ru (0.500, 0.500, 0.000): 8 Ge at 2.48–2.70 Å, 4 Ru at 3.08 Å
   Ru (0.000, 0.000, 0.250): 6 Ge at 2.38–2.64 Å, 4 Ru at 3.08 Å

B) Pbcn, 74.8 Å³ per formula unit, energy above the lowest 0.0 kJ/mol; a = 11.403 Å, b = 9.209 Å, c = 5.701 Å
   Ge (0.364, 0.600, 0.598): 5 Ru at 2.38–3.10 Å, 2 Ge at 2.84–2.87 Å
   Ge (0.173, 0.568, 0.913): 5 Ru at 2.41–2.76 Å, 3 Ge at 2.80–2.87 Å
   Ge (0.426, 0.219, 0.536): 5 Ru at 2.42–2.86 Å, 1 Ge at 2.80 Å
   Ru (0.500, 0.427, 0.750): 6 Ge at 2.38–2.53 Å, 4 Ru at 3.07–3.15 Å
   Ru (0.500, 0.954, 0.750): 8 Ge at 2.42–2.86 Å, 4 Ru at 2.97–3.10 Å
   Ru (0.253, 0.812, 0.759): 8 Ge at 2.41–3.10 Å, 4 Ru at 3.07–3.10 Å


Isostructural M3Ru4Ge13, M = Ce, Nd, Gd, Dy, Ho, Er and Lu, Pm-3n (No. 223) (±5 kJ/mol per atom)

| compound | a (Å) | volume per formula unit (Å³) | shortest distance from M (Å) | formation energy (kJ/mol) |
| --- | --- | --- | --- | --- |
| Ce3Ru4Ge13 | 9.024 | 367.4 | 3.19 | −967 |
| Nd3Ru4Ge13 | 9.013 | 366.1 | 3.19 | −925 |
| Gd3Ru4Ge13 | 8.959 | 359.6 | 3.16 | −912 |
| Dy3Ru4Ge13 | 8.928 | 355.9 | 3.14 | −922 |
| Ho3Ru4Ge13 | 8.917 | 354.5 | 3.14 | −918 |
| Er3Ru4Ge13 | 8.906 | 353.2 | 3.13 | −908 |
| Lu3Ru4Ge13 | 8.881 | 350.2 | 3.12 | −846 |


Relaxed crystal structures (±1.2 kcal/mol per atom)

MgRu2Ge
Space group Imm2 (No. 44), 8 atoms in the conventional cell
Cell: a = 2.913 Å, b = 7.965 Å, c = 4.953 Å
Mg ×2 at 0.5000 0.0000 0.1826
Ge ×2 at 0.0000 0.0000 0.6584
Ru ×4 at 0.5000 0.2360 0.8295
Volume 57.5 Å³ per formula unit, formation energy -7 kcal/mol

Ba2Bi4Ti5O18
Space group P1 (No. 1), 29 atoms in the conventional cell
Cell: a = 3.904 Å, b = 3.964 Å, c = 24.299 Å, α = 85.76 °, β = 85.64 °, γ = 89.93 °
Ba ×1 at 0.0295 0.0469 0.9165
Ba ×1 at 0.9473 0.9653 0.0837
Ti ×1 at 0.3311 0.2995 0.3352
Ti ×1 at 0.6664 0.6893 0.6615
Ti ×1 at 0.4084 0.4054 0.1656
Ti ×1 at 0.5865 0.6121 0.8332
Ti ×1 at 0.4940 0.4915 0.9987
Bi ×1 at 0.3103 0.1579 0.5454
Bi ×1 at 0.8895 0.6761 0.4431
Bi ×1 at 0.1907 0.2209 0.7417
Bi ×1 at 0.8703 0.7568 0.2542
O ×1 at 0.3675 0.4512 0.2475
O ×1 at 0.5791 0.5914 0.7551
O ×1 at 0.2749 0.3137 0.4094
O ×1 at 0.6907 0.7335 0.5904
O ×1 at 0.0562 0.5663 0.8354
O ×1 at 0.5550 0.0688 0.8351
O ×1 at 0.9043 0.4666 0.1724
O ×1 at 0.4067 0.9564 0.1667
O ×1 at 0.4443 0.4780 0.0862
O ×1 at 0.5218 0.5459 0.9198
O ×1 at 0.1426 0.6417 0.6779
O ×1 at 0.6209 0.1620 0.6777
O ×1 at 0.8334 0.3678 0.3213
O ×1 at 0.3268 0.8542 0.3267
O ×1 at 0.2913 0.7170 0.4981
O ×1 at 0.7970 0.2239 0.4976
O ×1 at 0.9809 0.5178 0.0023
O ×1 at 0.4828 0.0222 0.0016
Volume 373.9 Å³ per formula unit, formation energy -1756 kcal/mol


Isostructural G3Ru2Ge3, G = Tb, Dy, Ho, Er, Tm and Lu, Cmcm (No. 63) (±5 kJ/mol per atom)

compound	a (Å)	b (Å)	c (Å)	G–Ge distance (Å)	formation energy (kJ/mol)
Tb3Ru2Ge3	4.233	10.767	13.914	2.92	-641
Dy3Ru2Ge3	4.225	10.709	13.852	2.91	-649
Ho3Ru2Ge3	4.218	10.658	13.801	2.90	-656
Er3Ru2Ge3	4.207	10.624	13.748	2.89	-662
Tm3Ru2Ge3	4.201	10.595	13.698	2.88	-654
Lu3Ru2Ge3	4.181	10.547	13.594	2.87	-648


HfRuSi polymorphs (±0.5 kcal/mol)

1) Ima2, 46.0 Å³ per formula unit, relative energy 0.0 kcal/mol
   Hf: 6 Si at 2.69–3.46 Å, 6 Ru at 2.89–3.24 Å, 6 Hf at 3.31–3.66 Å
   Hf: 5 Si at 2.70–2.73 Å, 6 Ru at 2.88–3.12 Å, 6 Hf at 3.31–3.65 Å
   Hf: 5 Si at 2.70–2.88 Å, 6 Ru at 2.84–2.92 Å, 6 Hf at 3.41–3.66 Å
   Si: 6 Ru at 2.44–2.49 Å, 4 Hf at 2.70–3.46 Å
   Si: 3 Ru at 2.53–2.56 Å, 6 Hf at 2.69 Å
   Ru: 4 Si at 2.49–2.56 Å, 4 Ru at 2.83–3.65 Å, 6 Hf at 2.88–3.09 Å
   Ru: 4 Si at 2.44–2.54 Å, 3 Ru at 2.83–3.27 Å, 6 Hf at 2.84–3.24 Å
2) P-62m, 46.1 Å³ per formula unit, relative energy 0.7 kcal/mol
   Hf: 5 Si at 2.70–2.74 Å, 6 Ru at 2.90–3.01 Å, 6 Hf at 3.45–3.65 Å
   Si: 3 Ru at 2.55 Å, 6 Hf at 2.70 Å
   Si: 6 Ru at 2.44 Å, 3 Hf at 2.74 Å
   Ru: 4 Si at 2.44–2.55 Å, 2 Ru at 2.81 Å, 6 Hf at 2.90–3.01 Å


HfZrRu2 polymorphs (±0.6 kcal/mol)

1) Fm-3m, 67.5 Å³ per formula unit, relative energy 0.0 kcal/mol; a = 6.462 Å
   Hf (0.000, 0.000, 0.000): 8 Ru at 2.80 Å, 6 Zr at 3.23 Å
   Zr (0.500, 0.000, 0.000): 8 Ru at 2.80 Å, 6 Hf at 3.23 Å
   Ru (0.750, 0.750, 0.750): 4 Hf at 2.80 Å, 4 Zr at 2.80 Å, 6 Ru at 3.23 Å

2) P4/mmm, 67.4 Å³ per formula unit, relative energy 0.0 kcal/mol; a = 4.569 Å, c = 3.230 Å
   Hf (0.500, 0.500, 0.500): 8 Ru at 2.80 Å, 2 Hf at 3.23 Å, 4 Zr at 3.23 Å
   Zr (0.000, 0.000, 0.500): 8 Ru at 2.80 Å, 2 Zr at 3.23 Å, 4 Hf at 3.23 Å
   Ru (0.500, 0.000, 0.000): 4 Hf at 2.80 Å, 4 Zr at 2.80 Å, 6 Ru at 3.23 Å


HfNbRu2 polymorphs

A) Fm-3m, 64.3 Å³ per formula unit, energy above the lowest 0.0 kcal/mol; a = 6.361 Å
   Hf (0.500, 0.000, 0.000): 8 Ru at 2.75 Å, 6 Nb at 3.18 Å
   Nb (0.500, 0.500, 0.000): 8 Ru at 2.75 Å, 6 Hf at 3.18 Å
   Ru (0.750, 0.250, 0.750): 4 Nb at 2.75 Å, 4 Hf at 2.75 Å, 6 Ru at 3.18 Å
B) P4/mmm, 64.4 Å³ per formula unit, energy above the lowest 0.5 kcal/mol; a = 4.511 Å, c = 3.163 Å
   Hf (0.500, 0.500, 0.500): 8 Ru at 2.75 Å, 2 Hf at 3.16 Å, 4 Nb at 3.19 Å
   Nb (0.000, 0.000, 0.500): 8 Ru at 2.75 Å, 2 Nb at 3.16 Å, 4 Hf at 3.19 Å
   Ru (0.500, 0.000, 0.000): 4 Hf at 2.75 Å, 4 Nb at 2.75 Å, 6 Ru at 3.16–3.19 Å